Crystal structures (computed, from a machine-learned potential, ±5 kJ/mol per atom)

Rb3NbH4C6O15
Space group P-1 (No. 2), 58 atoms in the conventional cell
Cell: a = 7.880 Å, b = 8.909 Å, c = 11.269 Å, α = 79.47 °, β = 87.65 °, γ = 87.50 °
Rb ×2 at 0.3726 0.0333 0.1476; neighbours 9 O at 2.85–3.23 Å
Rb ×2 at 0.8582 0.6768 0.5706; neighbours 9 O at 2.78–3.72 Å
Rb ×2 at 0.9785 0.7499 0.1334; neighbours 9 O at 2.79–3.60 Å
Nb ×2 at 0.6727 0.3751 0.3313; neighbours 7 O at 1.72–2.18 Å
H ×2 at 0.8226 0.5832 0.9042; neighbours 1 O at 0.97 Å
H ×2 at 0.0338 0.0488 0.6332; neighbours 1 O at 0.97 Å
H ×2 at 0.7326 0.4962 0.0151; neighbours 1 O at 0.97 Å
H ×2 at 0.2215 0.0869 0.6505; neighbours 1 O at 0.97 Å
C ×2 at 0.5483 0.1467 0.5414; neighbours 2 O at 1.22–1.29 Å, 1 C at 1.53 Å
C ×2 at 0.7365 0.1003 0.5268; neighbours 2 O at 1.23–1.28 Å, 1 C at 1.53 Å
C ×2 at 0.5863 0.3779 0.7498; neighbours 2 O at 1.22–1.29 Å, 1 C at 1.54 Å
C ×2 at 0.5625 0.6557 0.1581; neighbours 2 O at 1.22–1.29 Å, 1 C at 1.54 Å
C ×2 at 0.0681 0.7468 0.8327; neighbours 2 O at 1.23–1.28 Å, 1 C at 1.55 Å
C ×2 at 0.7659 0.1796 0.1421; neighbours 2 O at 1.22–1.28 Å, 1 C at 1.55 Å
O ×2 at 0.1041 0.1182 0.6642; neighbours 2 H at 0.97 Å, 2 Rb at 2.79–2.94 Å
O ×2 at 0.4283 0.2253 0.9144; neighbours 1 C at 1.22 Å, 3 Rb at 2.89–3.26 Å
O ×2 at 0.3619 0.7785 0.7955; neighbours 1 C at 1.28 Å, 1 Nb at 2.18 Å, 1 Rb at 2.90 Å
O ×2 at 0.7786 0.4835 0.9365; neighbours 2 H at 0.97 Å, 1 Rb at 2.96 Å
O ×2 at 0.5433 0.9207 0.3780; neighbours 1 C at 1.22 Å, 2 Rb at 2.96–3.72 Å
O ×2 at 0.0874 0.6502 0.7618; neighbours 1 C at 1.28 Å, 1 Nb at 2.15 Å, 2 Rb at 2.84–3.60 Å
O ×2 at 0.2343 0.9062 0.9312; neighbours 1 C at 1.22 Å, 4 Rb at 3.12–3.40 Å
O ×2 at 0.2949 0.7125 0.2570; neighbours 1 C at 1.22 Å, 2 Rb at 2.88–2.98 Å
O ×2 at 0.2247 0.5090 0.5906; neighbours 1 Nb at 1.72 Å, 2 Rb at 2.78–3.19 Å
O ×2 at 0.3243 0.4553 0.8308; neighbours 1 C at 1.29 Å, 1 Nb at 2.15 Å, 1 Rb at 3.04 Å
O ×2 at 0.9313 0.7789 0.8804; neighbours 1 C at 1.23 Å, 2 Rb at 2.85 Å
O ×2 at 0.4987 0.7404 0.5406; neighbours 1 C at 1.29 Å, 1 Nb at 2.09 Å, 1 Rb at 2.89 Å
O ×2 at 0.5659 0.5102 0.6814; neighbours 1 C at 1.29 Å, 1 Nb at 2.10 Å, 1 Rb at 2.91 Å
O ×2 at 0.8080 0.1800 0.4332; neighbours 1 C at 1.28 Å, 1 Nb at 2.16 Å, 1 Rb at 2.97 Å
O ×2 at 0.1967 0.0036 0.4018; neighbours 1 C at 1.23 Å, 2 Rb at 2.93–3.10 Å
Volume 388.3 Å³ per formula unit, formation energy -4538 kJ/mol

---

Mg14ZnTiO16
Space group Pmmm (No. 47), 32 atoms in the conventional cell
Cell: a = 4.203 Å, b = 8.420 Å, c = 8.431 Å
Mg ×1 at 0.5000 0.0000 0.0000; neighbours 6 O at 2.07–2.10 Å
Mg ×1 at 0.5000 0.5000 0.0000; neighbours 6 O at 2.04–2.11 Å
Mg ×2 at 0.0000 0.7536 0.5000; neighbours 6 O at 2.07–2.14 Å
Mg ×2 at 0.0000 0.7504 0.0000; neighbours 6 O at 2.10 Å
Mg ×2 at 0.0000 0.0000 0.2493; neighbours 6 O at 2.10 Å
Mg ×2 at 0.0000 0.5000 0.2468; neighbours 6 O at 2.08–2.13 Å
Mg ×4 at 0.5000 0.7510 0.2485; neighbours 6 O at 2.10–2.12 Å
Ti ×1 at 0.5000 0.5000 0.5000; neighbours 6 O at 2.10–2.17 Å
Zn ×1 at 0.5000 0.0000 0.5000; neighbours 6 O at 2.07–2.14 Å
O ×2 at 0.5000 0.0000 0.2458; neighbours 5 Mg at 2.07–2.10 Å, 1 Zn at 2.14 Å
O ×2 at 0.5000 0.5000 0.2422; neighbours 5 Mg at 2.04–2.11 Å, 1 Ti at 2.17 Å
O ×4 at 0.0000 0.7500 0.2508; neighbours 6 Mg at 2.10 Å
O ×1 at 0.0000 0.0000 0.5000; neighbours 4 Mg at 2.07–2.11 Å, 2 Zn at 2.10 Å
O ×1 at 0.0000 0.5000 0.5000; neighbours 2 Ti at 2.10 Å, 4 Mg at 2.13 Å
O ×1 at 0.0000 0.0000 0.0000; neighbours 6 Mg at 2.10 Å
O ×1 at 0.0000 0.5000 0.0000; neighbours 6 Mg at 2.08–2.11 Å
O ×2 at 0.5000 0.7547 0.5000; neighbours 1 Zn at 2.07 Å, 4 Mg at 2.10–2.12 Å, 1 Ti at 2.14 Å
O ×2 at 0.5000 0.7509 0.0000; neighbours 6 Mg at 2.10–2.11 Å
Volume 298.4 Å³ per formula unit, formation energy -9177 kJ/mol

---

KCu2Se2
Space group I4/mmm (No. 139), 10 atoms in the conventional cell
Cell: a = 3.884 Å, c = 13.868 Å
K ×2 at 0.5000 0.5000 0.0000; neighbours 8 Se at 3.38 Å
Cu ×4 at 0.5000 0.0000 0.2500; neighbours 4 Se at 2.45 Å
Se ×4 at 0.0000 0.0000 0.1422; neighbours 4 Cu at 2.45 Å, 4 K at 3.38 Å
Volume 104.6 Å³ per formula unit, formation energy -316 kJ/mol